## Crystal structures (calculated, ±3 kJ/mol per atom)

K3Nb3Ge2O13
Space group Cm (No. 8), 84 atoms in the conventional cell
Cell: a = 9.183 Å, b = 15.919 Å, c = 7.949 Å, β = 90.06 °
K ×4 at 0.8008 0.8007 0.4997; neighbours 12 O at 2.94–3.17 Å
K ×2 at 0.3975 0.0000 0.5048; neighbours 12 O at 2.93–3.17 Å
K ×4 at 0.8037 0.8033 0.0004; neighbours 15 O at 2.66–3.38 Å
K ×2 at 0.3922 0.0000 0.0056; neighbours 15 O at 2.64–3.40 Å
Nb ×4 at 0.6140 0.6142 0.2764; neighbours 6 O at 1.78–2.27 Å
Nb ×4 at 0.1173 0.8826 0.7743; neighbours 6 O at 1.81–2.21 Å
Nb ×2 at 0.2717 0.5000 0.7204; neighbours 6 O at 1.78–2.27 Å
Nb ×2 at 0.2656 0.5000 0.2224; neighbours 6 O at 1.81–2.21 Å
Ge ×4 at 0.0004 0.6663 0.2192; neighbours 4 O at 1.71–1.76 Å
Ge ×4 at 0.9998 0.6667 0.7770; neighbours 4 O at 1.72–1.76 Å
O ×4 at 0.0001 0.6664 0.9981; neighbours 2 Ge at 1.76 Å, 3 K at 2.83 Å
O ×4 at 0.6389 0.6388 0.9961; neighbours 2 Nb at 1.81–2.27 Å, 3 K at 3.02–3.21 Å
O ×2 at 0.7221 0.0000 0.0007; neighbours 2 Nb at 1.81–2.27 Å, 3 K at 3.03–3.22 Å
O ×4 at 0.9119 0.9123 0.2210; neighbours 2 Nb at 1.94–1.95 Å, 2 K at 2.66–3.02 Å
O ×4 at 0.4129 0.5876 0.7761; neighbours 2 Nb at 1.94–1.95 Å, 2 K at 2.68–3.01 Å
O ×2 at 0.1761 0.0000 0.7774; neighbours 2 Nb at 1.94 Å, 2 K at 2.69–2.97 Å
O ×2 at 0.1747 0.0000 0.2232; neighbours 2 Nb at 1.95 Å, 2 K at 2.64–3.03 Å
O ×4 at 0.5620 0.7374 0.2845; neighbours 1 Ge at 1.71 Å, 1 Nb at 2.02 Å, 4 K at 2.96–3.34 Å
O ×4 at 0.3247 0.8508 0.7089; neighbours 1 Ge at 1.72 Å, 1 Nb at 2.04 Å, 4 K at 2.94–3.40 Å
O ×4 at 0.6136 0.9123 0.7116; neighbours 1 Ge at 1.72 Å, 1 Nb at 2.02 Å, 4 K at 2.93–3.40 Å
O ×4 at 0.6130 0.9127 0.2876; neighbours 1 Ge at 1.72 Å, 1 Nb at 2.04 Å, 4 K at 2.97–3.36 Å
O ×4 at 0.3246 0.8501 0.2841; neighbours 1 Ge at 1.72 Å, 1 Nb at 2.02 Å, 4 K at 2.96–3.33 Å
O ×4 at 0.0622 0.7629 0.7098; neighbours 1 Ge at 1.72 Å, 1 Nb at 2.04 Å, 4 K at 2.94–3.38 Å
O ×4 at 0.6017 0.6022 0.4991; neighbours 2 Nb at 1.78–2.21 Å, 2 K at 3.17 Å
O ×2 at 0.2964 0.5000 0.4980; neighbours 2 Nb at 1.78–2.21 Å, 2 K at 3.17 Å
Volume 290.5 Å³ per formula unit, formation energy -5104 kJ/mol

K2Nd4Ge4O17
Space group P2_1 (No. 4), 54 atoms in the conventional cell
Cell: a = 6.730 Å, b = 17.965 Å, c = 6.994 Å, β = 114.76 °
K ×2 at 0.2278 0.2539 0.9902; neighbours 8 O at 2.66–3.37 Å
K ×2 at 0.2362 0.2519 0.4477; neighbours 9 O at 2.65–3.37 Å
Nd ×2 at 0.1990 0.0367 0.2579; neighbours 8 O at 2.29–2.59 Å
Nd ×2 at 0.2138 0.4585 0.2683; neighbours 8 O at 2.15–2.64 Å
Nd ×2 at 0.2746 0.8793 0.6589; neighbours 9 O at 2.14–3.22 Å
Nd ×2 at 0.2851 0.6214 0.6568; neighbours 9 O at 2.05–3.29 Å
Ge ×2 at 0.2917 0.4374 0.7654; neighbours 4 O at 1.73–1.78 Å
Ge ×2 at 0.2799 0.0630 0.7555; neighbours 4 O at 1.73–1.78 Å
Ge ×2 at 0.7202 0.1561 0.8718; neighbours 4 O at 1.71–1.82 Å
Ge ×2 at 0.7273 0.3434 0.8750; neighbours 4 O at 1.71–1.81 Å
O ×2 at 0.1728 0.0147 0.9057; neighbours 1 Ge at 1.73 Å, 3 Nd at 2.43–3.22 Å
O ×2 at 0.0866 0.0984 0.5180; neighbours 1 Ge at 1.75 Å, 2 Nd at 2.32–2.50 Å, 1 K at 3.05 Å
O ×2 at 0.4177 0.5025 0.6642; neighbours 1 Ge at 1.76 Å, 3 Nd at 2.31–2.64 Å
O ×2 at 0.8247 0.2492 0.4493; neighbours 1 O at 1.34 Å, 2 Nd at 2.43–2.46 Å, 1 K at 2.77 Å
O ×2 at 0.7600 0.1018 0.6895; neighbours 1 Ge at 1.71 Å, 2 Nd at 2.34–2.59 Å
O ×2 at 0.3942 0.1430 0.2810; neighbours 2 Nd at 2.05–2.29 Å, 2 K at 2.71–2.73 Å
O ×2 at 0.3142 0.7495 0.7546; neighbours 1 O at 1.34 Å, 2 Nd at 2.39–2.41 Å, 2 K at 2.84–3.37 Å
O ×2 at 0.4044 0.9995 0.6494; neighbours 1 Ge at 1.75 Å, 3 Nd at 2.34–2.59 Å
O ×2 at 0.1795 0.4845 0.9132; neighbours 1 Ge at 1.73 Å, 3 Nd at 2.44–3.29 Å
O ×2 at 0.0697 0.8514 0.8746; neighbours 1 Ge at 1.72 Å, 2 Nd at 2.48–2.60 Å, 2 K at 2.94–3.09 Å
O ×2 at 0.0794 0.6454 0.8769; neighbours 1 Ge at 1.72 Å, 2 Nd at 2.50–2.59 Å, 2 K at 3.05–3.25 Å
O ×2 at 0.3932 0.3577 0.2864; neighbours 2 Nd at 2.14 Å, 2 K at 2.65 Å
O ×2 at 0.1044 0.4000 0.5309; neighbours 1 Ge at 1.73 Å, 2 Nd at 2.36–2.48 Å, 1 K at 2.94 Å
O ×2 at 0.7681 0.3992 0.6962; neighbours 1 Ge at 1.71 Å, 2 Nd at 2.40–2.49 Å
O ×2 at 0.4834 0.3676 0.9105; neighbours 2 Ge at 1.78–1.81 Å, 1 Nd at 2.77 Å, 1 K at 2.87 Å
O ×2 at 0.6770 0.2500 0.7813; neighbours 2 Ge at 1.78 Å, 2 K at 2.91–3.37 Å
O ×2 at 0.4695 0.1339 0.8982; neighbours 2 Ge at 1.78–1.82 Å, 1 Nd at 2.86 Å, 1 K at 2.93 Å
Volume 384.0 Å³ per formula unit, formation energy -6572 kJ/mol

KNdGeS4
Space group P2_1 (No. 4), 14 atoms in the conventional cell
Cell: a = 6.554 Å, b = 6.658 Å, c = 8.559 Å, β = 107.82 °
K ×2 at 0.2665 0.9894 0.0641; neighbours 8 S at 3.18–3.62 Å
Nd ×2 at 0.7693 0.5060 0.4464; neighbours 7 S at 2.84–3.00 Å
Ge ×2 at 0.2197 0.4729 0.3177; neighbours 4 S at 2.17–2.21 Å
S ×2 at 0.4180 0.4697 0.1552; neighbours 1 Ge at 2.17 Å, 1 Nd at 2.84 Å, 3 K at 3.19–3.62 Å
S ×2 at 0.9752 0.2331 0.2718; neighbours 1 Ge at 2.21 Å, 2 Nd at 2.90–2.93 Å, 2 K at 3.30–3.39 Å
S ×2 at 0.0167 0.7432 0.2871; neighbours 1 Ge at 2.21 Å, 2 Nd at 2.88 Å, 2 K at 3.31–3.45 Å
S ×2 at 0.5781 0.9188 0.4267; neighbours 1 Ge at 2.21 Å, 2 Nd at 2.87–3.00 Å, 1 K at 3.18 Å
Volume 177.8 Å³ per formula unit, formation energy -1004 kJ/mol

K3Ge7O20
Space group P1 (No. 1), 30 atoms in the conventional cell
Cell: a = 7.609 Å, b = 7.705 Å, c = 7.722 Å, α = 87.73 °, β = 89.18 °, γ = 88.24 °
K ×1 at 0.9818 0.4688 0.9738; neighbours 10 O at 2.88–3.33 Å
K ×1 at 0.0105 0.0252 0.4713; neighbours 10 O at 2.76–3.33 Å
K ×1 at 0.4938 0.0137 0.9843; neighbours 9 O at 2.73–3.43 Å
Ge ×1 at 0.6271 0.6523 0.6376; neighbours 6 O at 1.73–2.20 Å
Ge ×1 at 0.6587 0.3606 0.3301; neighbours 5 O at 1.76–2.05 Å
Ge ×1 at 0.3451 0.3458 0.6580; neighbours 6 O at 1.78–2.09 Å
Ge ×1 at 0.3609 0.6515 0.3638; neighbours 5 O at 1.76–1.95 Å
Ge ×1 at 0.4850 0.0262 0.4775; neighbours 5 O at 1.76–1.99 Å
Ge ×1 at 0.4802 0.5028 0.9971; neighbours 4 O at 1.72–1.75 Å
Ge ×1 at 0.9959 0.5018 0.4976; neighbours 4 O at 1.73 Å
O ×1 at 0.3984 0.3529 0.4005; neighbours 1 O at 1.46 Å, 2 Ge at 2.02–2.05 Å
O ×1 at 0.3857 0.5911 0.6078; neighbours 3 Ge at 1.93–1.95 Å
O ×1 at 0.6103 0.5890 0.3844; neighbours 3 Ge at 1.85–2.04 Å
O ×1 at 0.6184 0.3677 0.6657; neighbours 1 O at 1.32 Å, 2 Ge at 2.09–2.20 Å
O ×1 at 0.8609 0.6149 0.6397; neighbours 2 Ge at 1.73–1.79 Å, 1 K at 2.92 Å
O ×1 at 0.6222 0.8759 0.6018; neighbours 2 Ge at 1.73–1.79 Å, 2 K at 3.30–3.33 Å
O ×1 at 0.6023 0.6483 0.8717; neighbours 2 Ge at 1.73–1.81 Å, 2 K at 3.07–3.26 Å
O ×1 at 0.8919 0.3832 0.3440; neighbours 2 Ge at 1.74–1.79 Å, 2 K at 2.98–3.01 Å
O ×1 at 0.6715 0.1377 0.3927; neighbours 2 Ge at 1.77–1.78 Å, 1 K at 2.76 Å
O ×1 at 0.6329 0.3632 0.1042; neighbours 2 Ge at 1.75 Å, 2 K at 2.95–3.10 Å
O ×1 at 0.1131 0.3539 0.6302; neighbours 2 Ge at 1.74–1.78 Å, 2 K at 2.98 Å
O ×1 at 0.3783 0.1153 0.6624; neighbours 2 Ge at 1.78 Å, 2 K at 2.73–3.29 Å
O ×1 at 0.3404 0.3704 0.8888; neighbours 2 Ge at 1.74–1.80 Å, 2 K at 2.88–3.02 Å
O ×1 at 0.1246 0.6524 0.3884; neighbours 2 Ge at 1.73–1.81 Å, 1 K at 3.06 Å
O ×1 at 0.3774 0.8786 0.3496; neighbours 2 Ge at 1.76 Å, 2 K at 3.09–3.13 Å
O ×1 at 0.3478 0.6192 0.1364; neighbours 2 Ge at 1.72–1.79 Å, 2 K at 3.33–3.43 Å
O ×1 at 0.3366 0.1911 0.3327; neighbours 1 O at 1.46 Å, 1 Ge at 1.99 Å, 2 K at 2.99–3.26 Å
O ×1 at 0.1019 0.7887 0.7727; neighbours 2 K at 2.98–3.02 Å
O ×1 at 0.9268 0.7924 0.1698; neighbours 2 K at 2.98–3.08 Å
O ×1 at 0.7196 0.2652 0.7655; neighbours 1 O at 1.32 Å, 2 K at 3.07 Å
Volume 452.1 Å³ per formula unit, formation energy -4325 kJ/mol

---

## Crystal structures (±0.7 kcal/mol per atom)

### K6Ge2O7
Space group P2_1/c (No. 14), 30 atoms in the conventional cell
Cell: a = 6.489 Å, b = 9.034 Å, c = 11.069 Å, β = 124.12 °
K ×4 at 0.4033 0.2889 0.7798
K ×4 at 0.9554 0.6494 0.0765
K ×4 at 0.7931 0.4734 0.5441
Ge ×4 at 0.6850 0.1424 0.6313
O ×4 at 0.7508 0.4134 0.2997
O ×4 at 0.4900 0.2963 0.5649
O ×2 at 0.5000 0.5000 0.0000
O ×4 at 0.0489 0.6623 0.8702
Volume 268.6 Å³ per formula unit, formation energy -685 kcal/mol

### K2Ge4O9
Space group P-3c1 (No. 165), 90 atoms in the conventional cell
Cell: a = 11.779 Å, c = 9.759 Å
K ×12 at 0.0026 0.6656 0.9267
Ge ×2 at 0.0000 0.0000 0.0000
Ge ×6 at 0.0000 0.8238 0.2500
Ge ×12 at 0.1509 0.6644 0.2129
Ge ×4 at 0.3333 0.6667 0.4606
O ×12 at 0.9190 0.8500 0.1156
O ×12 at 0.1130 0.7876 0.1664
O ×12 at 0.2540 0.7381 0.3499
O ×12 at 0.1833 0.6005 0.0687
O ×6 at 0.0000 0.5228 0.2500
Volume 195.4 Å³ per formula unit, formation energy -722 kcal/mol

### K4Ge9O20
Space group I4_1/a (No. 88), 132 atoms in the conventional cell, origin choice 2
Cell: a = 15.673 Å, c = 7.492 Å
K ×16 at 0.0862 0.9433 0.3437
Ge ×16 at 0.1939 0.6096 0.9335
Ge ×16 at 0.0245 0.6578 0.7413
Ge ×4 at 0.0000 0.7500 0.3750
O ×16 at 0.7970 0.5769 0.6257
O ×16 at 0.1280 0.5993 0.7489
O ×16 at 0.9634 0.5566 0.7376
O ×16 at 0.5892 0.7788 0.2486
O ×16 at 0.0216 0.1719 0.0063
Volume 460.1 Å³ per formula unit, formation energy -1583 kcal/mol

### KGe2O4
Space group P6_3 (No. 173), 168 atoms in the conventional cell
Cell: a = 19.754 Å, c = 8.056 Å
K ×2 at 0.3333 0.6667 0.9889
K ×2 at 0.3333 0.6667 0.5089
K ×6 at 0.9803 0.5379 0.4511
K ×6 at 0.3260 0.2224 0.5185
K ×6 at 0.1488 0.3383 0.5431
K ×2 at 0.0000 0.0000 0.4841
Ge ×6 at 0.9725 0.1339 0.7183
Ge ×6 at 0.3003 0.3339 0.8230
Ge ×6 at 0.5463 0.3884 0.8008
Ge ×6 at 0.1421 0.1693 0.8209
Ge ×6 at 0.1745 0.5104 0.6912
Ge ×6 at 0.3360 0.0705 0.7187
Ge ×6 at 0.5001 0.2196 0.6958
Ge ×6 at 0.3258 0.5065 0.7999
O ×6 at 0.2756 0.5563 0.7495
O ×6 at 0.4035 0.1782 0.7527
O ×6 at 0.2848 0.4128 0.7223
O ×6 at 0.1195 0.4227 0.7801
O ×6 at 0.5121 0.1760 0.5165
O ×6 at 0.2129 0.2447 0.7082
O ×6 at 0.1423 0.5780 0.7305
O ×6 at 0.0155 0.1618 0.5207
O ×6 at 0.2540 0.0915 0.7817
O ×6 at 0.5602 0.2096 0.8411
O ×6 at 0.3177 0.0806 0.4999
O ×6 at 0.5085 0.4446 0.7521
O ×6 at 0.0556 0.1737 0.8475
O ×6 at 0.1839 0.5088 0.4738
O ×6 at 0.1067 0.0761 0.7246
O ×6 at 0.5376 0.3184 0.6481
Volume 113.4 Å³ per formula unit, formation energy -312 kcal/mol